# Relaxed crystal structure (calculated, ±0.03 eV per atom)

KMg6HfO7
Space group P4mm (No. 99), 15 atoms in the conventional cell
Cell: a = 4.473 Å, c = 9.027 Å
K ×1 at 0.0000 0.0000 0.0088; neighbours 6 O at 2.25–2.52 Å
Hf ×1 at 0.0000 0.0000 0.5040; neighbours 6 O at 2.04–2.24 Å
Mg ×1 at 0.5000 0.5000 0.9783; neighbours 5 O at 2.07–2.24 Å
Mg ×1 at 0.5000 0.5000 0.5209; neighbours 5 O at 2.06–2.24 Å
Mg ×2 at 0.0000 0.5000 0.2224; neighbours 3 O at 2.15–2.29 Å
Mg ×2 at 0.0000 0.5000 0.7621; neighbours 6 O at 2.01–2.26 Å
O ×1 at 0.0000 0.0000 0.2781; neighbours 1 Hf at 2.04 Å, 4 Mg at 2.29 Å, 1 K at 2.43 Å
O ×1 at 0.0000 0.0000 0.7299; neighbours 1 Hf at 2.04 Å, 4 Mg at 2.26 Å, 1 K at 2.52 Å
O ×1 at 0.5000 0.5000 0.7492; neighbours 6 Mg at 2.06–2.24 Å
O ×2 at 0.0000 0.5000 0.9846; neighbours 4 Mg at 2.01–2.24 Å, 2 K at 2.25 Å
O ×2 at 0.0000 0.5000 0.5213; neighbours 3 Mg at 2.17–2.24 Å, 2 Hf at 2.24 Å
Volume 180.6 Å³ per formula unit, formation energy -35.21 eV per formula unit

---

# Relaxed crystal structures (±0.03 eV/atom)

### KMg6HfO7
Space group P4mm (No. 99), 15 atoms in the conventional cell
Cell: a = 4.078 Å, c = 12.110 Å
K ×1 at 0.5000 0.5000 0.0870; neighbours 8 O at 2.89–2.93 Å
Hf ×1 at 0.0000 0.0000 0.9510; neighbours 6 O at 1.89–2.76 Å
Mg ×1 at 0.5000 0.5000 0.5499; neighbours 5 O at 1.93–2.07 Å
Mg ×1 at 0.0000 0.0000 0.5564; neighbours 5 O at 2.02–2.09 Å
Mg ×2 at 0.5000 0.0000 0.3503; neighbours 1 O at 2.03 Å
Mg ×2 at 0.5000 0.0000 0.7507; neighbours 5 O at 1.97–2.10 Å
O ×1 at 0.5000 0.5000 0.7097; neighbours 5 Mg at 1.93–2.10 Å
O ×1 at 0.0000 0.0000 0.1073; neighbours 1 Hf at 1.89 Å, 4 K at 2.89 Å
O ×1 at 0.0000 0.0000 0.7230; neighbours 5 Mg at 2.02–2.07 Å, 1 Hf at 2.76 Å
O ×2 at 0.5000 0.0000 0.9137; neighbours 1 Mg at 1.97 Å, 2 Hf at 2.09 Å, 2 K at 2.93 Å
O ×2 at 0.5000 0.0000 0.5182; neighbours 5 Mg at 2.03–2.09 Å
Volume 201.4 Å³ per formula unit, formation energy -2.550 eV/atom

---

### KMg14HfO15
Space group Pmm2 (No. 25), 31 atoms in the conventional cell
Cell: a = 4.357 Å, b = 8.686 Å, c = 8.490 Å
K ×1 at 0.0000 0.5000 0.9790; neighbours 5 O at 2.19–2.49 Å
Hf ×1 at 0.0000 0.0000 0.0029; neighbours 6 O at 2.01–2.23 Å
Mg ×1 at 0.0000 0.5000 0.5059; neighbours 5 O at 1.98–2.23 Å
Mg ×1 at 0.0000 0.0000 0.4965; neighbours 6 O at 2.02–2.18 Å
Mg ×2 at 0.5000 0.7377 0.0018; neighbours 6 O at 2.07–2.28 Å
Mg ×2 at 0.5000 0.7495 0.4984; neighbours 6 O at 2.11–2.18 Å
Mg ×1 at 0.5000 0.5000 0.7411; neighbours 4 O at 2.06–2.26 Å
Mg ×1 at 0.5000 0.0000 0.7442; neighbours 6 O at 2.07–2.19 Å
Mg ×1 at 0.5000 0.5000 0.2521; neighbours 6 O at 2.08–2.19 Å
Mg ×1 at 0.5000 0.0000 0.2566; neighbours 6 O at 2.07–2.18 Å
Mg ×2 at 0.0000 0.7567 0.7385; neighbours 5 O at 2.04–2.23 Å
Mg ×2 at 0.0000 0.7399 0.2573; neighbours 6 O at 2.05–2.26 Å
O ×1 at 0.0000 0.0000 0.7399; neighbours 5 Mg at 2.07–2.18 Å, 1 Hf at 2.23 Å
O ×1 at 0.0000 0.5000 0.2724; neighbours 5 Mg at 1.98–2.19 Å, 1 K at 2.49 Å
O ×1 at 0.0000 0.0000 0.2590; neighbours 5 Mg at 2.02–2.26 Å, 1 Hf at 2.17 Å
O ×2 at 0.5000 0.7548 0.7517; neighbours 6 Mg at 2.13–2.22 Å
O ×2 at 0.5000 0.7511 0.2495; neighbours 6 Mg at 2.11–2.18 Å
O ×1 at 0.5000 0.5000 0.0070; neighbours 4 Mg at 2.07–2.26 Å, 2 K at 2.19 Å
O ×1 at 0.5000 0.0000 0.0020; neighbours 4 Mg at 2.16–2.28 Å, 2 Hf at 2.18 Å
O ×1 at 0.5000 0.5000 0.4986; neighbours 6 Mg at 2.06–2.18 Å
O ×1 at 0.5000 0.0000 0.4999; neighbours 6 Mg at 2.07–2.18 Å
O ×2 at 0.0000 0.7684 0.0008; neighbours 1 Hf at 2.01 Å, 4 Mg at 2.19–2.23 Å, 1 K at 2.34 Å
O ×2 at 0.0000 0.7572 0.4984; neighbours 6 Mg at 2.04–2.23 Å
Volume 321.3 Å³ per formula unit, formation energy -2.744 eV/atom

---

### KMg14HfO15
Space group Pmm2 (No. 25), 31 atoms in the conventional cell
Cell: a = 4.363 Å, b = 8.636 Å, c = 8.542 Å
K ×1 at 0.5000 0.5000 0.9964; neighbours 6 O at 2.18–2.37 Å
Hf ×1 at 0.5000 0.0000 0.9857; neighbours 5 O at 2.00–2.29 Å
Mg ×1 at 0.5000 0.5000 0.4974; neighbours 6 O at 1.91–2.22 Å
Mg ×1 at 0.5000 0.0000 0.4964; neighbours 5 O at 2.07–2.18 Å
Mg ×2 at 0.0000 0.7379 0.0021; neighbours 6 O at 2.05–2.27 Å
Mg ×2 at 0.0000 0.7477 0.4998; neighbours 6 O at 2.13–2.18 Å
Mg ×1 at 0.0000 0.5000 0.7444; neighbours 6 O at 2.09–2.24 Å
Mg ×1 at 0.0000 0.0000 0.7449; neighbours 4 O at 2.09–2.28 Å
Mg ×1 at 0.0000 0.5000 0.2534; neighbours 6 O at 2.09–2.19 Å
Mg ×1 at 0.0000 0.0000 0.2564; neighbours 6 O at 2.08–2.18 Å
Mg ×2 at 0.5000 0.7383 0.7399; neighbours 5 O at 2.06–2.26 Å
Mg ×2 at 0.5000 0.7452 0.2574; neighbours 6 O at 2.07–2.20 Å
O ×1 at 0.5000 0.5000 0.7220; neighbours 5 Mg at 1.92–2.19 Å, 1 K at 2.34 Å
O ×1 at 0.5000 0.5000 0.2736; neighbours 5 Mg at 1.91–2.19 Å, 1 K at 2.37 Å
O ×1 at 0.5000 0.0000 0.2539; neighbours 5 Mg at 2.07–2.20 Å, 1 Hf at 2.29 Å
O ×2 at 0.0000 0.7422 0.7508; neighbours 6 Mg at 2.09–2.23 Å
O ×2 at 0.0000 0.7508 0.2511; neighbours 6 Mg at 2.13–2.18 Å
O ×1 at 0.0000 0.5000 0.0067; neighbours 4 Mg at 2.05–2.24 Å, 2 K at 2.18 Å
O ×1 at 0.0000 0.0000 0.0122; neighbours 4 Mg at 2.09–2.28 Å, 2 Hf at 2.19 Å
O ×1 at 0.0000 0.5000 0.4983; neighbours 6 Mg at 2.09–2.18 Å
O ×1 at 0.0000 0.0000 0.5003; neighbours 6 Mg at 2.08–2.18 Å
O ×2 at 0.5000 0.7693 0.0032; neighbours 1 Hf at 2.00 Å, 4 Mg at 2.18–2.26 Å, 1 K at 2.33 Å
O ×2 at 0.5000 0.7570 0.4998; neighbours 6 Mg at 2.06–2.22 Å
Volume 321.9 Å³ per formula unit, formation energy -2.763 eV/atom

---

### KMg6HfO7
Space group P4mm (No. 99), 15 atoms in the conventional cell
Cell: a = 4.476 Å, c = 8.543 Å
K ×1 at 0.5000 0.5000 0.0271; neighbours 5 O at 2.25–2.51 Å
Hf ×1 at 0.5000 0.5000 0.4930; neighbours 5 O at 2.05–2.24 Å
Mg ×1 at 0.0000 0.0000 0.9960; neighbours 6 O at 2.15–2.24 Å
Mg ×1 at 0.0000 0.0000 0.4982; neighbours 6 O at 2.10–2.24 Å
Mg ×2 at 0.5000 0.0000 0.2380; neighbours 4 O at 2.07–2.29 Å
Mg ×2 at 0.5000 0.0000 0.7641; neighbours 6 O at 1.98–2.25 Å
O ×1 at 0.5000 0.5000 0.7332; neighbours 1 Hf at 2.05 Å, 4 Mg at 2.25 Å, 1 K at 2.51 Å
O ×1 at 0.0000 0.0000 0.2504; neighbours 6 Mg at 2.12–2.24 Å
O ×1 at 0.0000 0.0000 0.7444; neighbours 6 Mg at 2.10–2.24 Å
O ×2 at 0.5000 0.0000 0.9954; neighbours 4 Mg at 1.98–2.24 Å, 2 K at 2.25 Å
O ×2 at 0.5000 0.0000 0.5064; neighbours 4 Mg at 2.20–2.29 Å, 2 Hf at 2.24 Å
Volume 171.2 Å³ per formula unit, formation energy -2.364 eV/atom